## Crystal structures (computed, from a machine-learned potential, ±0.05 eV per atom)

### LiBa2ReO6
Space group Fm-3m (No. 225), 40 atoms in the conventional cell
Cell: a = 8.062 Å
Ba ×8 at 0.2500 0.2500 0.7500; neighbours 12 O at 2.85 Å
Li ×4 at 0.0000 0.5000 0.0000; neighbours 6 O at 2.15 Å
Re ×4 at 0.0000 0.0000 0.0000; neighbours 6 O at 1.88 Å
O ×24 at 0.0000 0.5000 0.7328; neighbours 1 Re at 1.88 Å, 1 Li at 2.15 Å, 4 Ba at 2.85 Å
Volume 131.0 Å³ per formula unit, formation energy -25.74 eV per formula unit

### LiMnPO4
Space group Pna2_1 (No. 33), 28 atoms in the conventional cell
Cell: a = 10.164 Å, b = 6.823 Å, c = 5.038 Å
Li ×4 at 0.3466 0.0045 0.9704; neighbours 4 O at 1.94–2.02 Å
Mn ×4 at 0.3440 0.5048 0.9733; neighbours 4 O at 2.04 Å
P ×4 at 0.0947 0.2565 0.9659; neighbours 4 O at 1.53 Å
O ×4 at 0.9464 0.2520 0.0225; neighbours 1 P at 1.53 Å, 1 Li at 1.96 Å, 1 Mn at 2.05 Å
O ×4 at 0.1590 0.0673 0.0736; neighbours 1 P at 1.55 Å, 1 Li at 2.02 Å, 1 Mn at 2.06 Å
O ×4 at 0.1217 0.2638 0.6654; neighbours 1 P at 1.54 Å, 1 Li at 1.94 Å, 1 Mn at 2.04 Å
O ×4 at 0.3430 0.9367 0.5970; neighbours 1 P at 1.53 Å, 1 Li at 1.94 Å, 1 Mn at 2.05 Å
Volume 87.3 Å³ per formula unit, formation energy -17.86 eV per formula unit

### H2O
Space group P2_1 (No. 4), 12 atoms in the conventional cell
Cell: a = 4.421 Å, b = 7.229 Å, c = 4.497 Å, β = 119.42 °
H ×2 at 0.3437 0.7923 0.1839; neighbours 1 O at 0.98 Å
H ×2 at 0.0816 0.5075 0.0276; neighbours 1 O at 0.98 Å
H ×2 at 0.5318 0.4654 0.5733; neighbours 1 O at 0.98 Å
H ×2 at 0.5646 0.0062 0.9725; neighbours 1 O at 0.98 Å
O ×2 at 0.3225 0.5506 0.1545; neighbours 2 H at 0.98 Å
O ×2 at 0.3479 0.9278 0.1860; neighbours 2 H at 0.98 Å
Volume 31.3 Å³ per formula unit, formation energy -3.35 eV per formula unit

### Mg3WO6
Space group P2_1/c (No. 14), 20 atoms in the conventional cell
Cell: a = 5.081 Å, b = 5.282 Å, c = 9.065 Å, β = 123.90 °
Mg ×2 at 0.0000 0.5000 0.5000; neighbours 6 O at 2.00–2.12 Å
Mg ×4 at 0.2303 0.9474 0.7368; neighbours 6 O at 2.03–2.48 Å
W ×2 at 0.5000 0.5000 0.0000; neighbours 6 O at 1.89–1.94 Å
O ×4 at 0.6085 0.4257 0.2369; neighbours 1 W at 1.94 Å, 3 Mg at 2.03–2.12 Å
O ×4 at 0.2516 0.1975 0.9175; neighbours 1 W at 1.91 Å, 3 Mg at 2.06–2.42 Å
O ×4 at 0.8683 0.1759 0.5542; neighbours 1 W at 1.89 Å, 3 Mg at 2.00–2.48 Å
Volume 101.0 Å³ per formula unit, formation energy -27.56 eV per formula unit

### Hg8Br3O4
Space group P2_1/c (No. 14), 60 atoms in the conventional cell
Cell: a = 6.842 Å, b = 6.194 Å, c = 32.810 Å, β = 93.54 °
Hg ×4 at 0.1165 0.3263 0.2065; neighbours 3 O at 2.03–2.76 Å, 2 Br at 3.05–3.16 Å
Hg ×4 at 0.6526 0.7728 0.1725; neighbours 2 O at 2.25–2.65 Å, 1 Hg at 2.65 Å, 1 Br at 3.16 Å
Hg ×4 at 0.2345 0.0124 0.4029; neighbours 1 O at 2.69 Å, 1 Br at 3.45 Å
Hg ×4 at 0.2785 0.4695 0.1156; neighbours 1 O at 2.63 Å, 2 Hg at 2.65 Å
Hg ×4 at 0.4684 0.3741 0.6459; neighbours 2 Hg at 2.65 Å, 1 Br at 3.14 Å
Hg ×4 at 0.1390 0.8432 0.0876; neighbours 1 O at 2.18 Å, 1 Hg at 2.65 Å, 1 Br at 3.45 Å
Hg ×4 at 0.4596 0.1747 0.4803; neighbours 2 Br at 2.54–3.12 Å, 1 Hg at 2.56 Å
Hg ×4 at 0.3714 0.8078 0.7632; neighbours 3 O at 2.13–2.24 Å, 1 Br at 2.83 Å
Br ×4 at 0.9663 0.7223 0.9767; neighbours 1 O at 1.83 Å
Br ×4 at 0.4225 0.9631 0.9440; neighbours 5 Hg at 2.54–3.45 Å
Br ×4 at 0.9011 0.1651 0.7993; neighbours 4 Hg at 2.83–3.16 Å
O ×4 at 0.6545 0.6423 0.7516; neighbours 4 Hg at 2.03–2.65 Å
O ×4 at 0.9401 0.6800 0.4241; neighbours 1 Br at 1.83 Å, 2 Hg at 2.18–2.63 Å
O ×4 at 0.8674 0.3240 0.1690; neighbours 1 O at 1.48 Å, 2 Hg at 2.04–2.69 Å
O ×4 at 0.2729 0.5630 0.8056; neighbours 1 O at 1.48 Å, 3 Hg at 2.19–2.76 Å
Volume 346.9 Å³ per formula unit, formation energy -1.92 eV per formula unit

### Pr2Fe17C3
Space group R-3m (No. 166), 66 atoms in the conventional cell
Cell: a = 8.763 Å, c = 12.469 Å
Pr ×6 at 0.3333 0.6667 0.3213; neighbours 3 C at 2.53 Å, 19 Fe at 3.12–3.37 Å, 4 Pr at 3.86–5.07 Å
Fe ×9 at 0.8333 0.1667 0.1667; neighbours 10 Fe at 2.45–2.68 Å, 2 Pr at 3.37 Å
Fe ×18 at 0.9504 0.6171 0.3333; neighbours 1 C at 1.90 Å, 10 Fe at 2.45–2.75 Å, 2 Pr at 3.16 Å
Fe ×18 at 0.1612 0.8388 0.1795; neighbours 1 C at 1.92 Å, 9 Fe at 2.49–2.70 Å, 3 Pr at 3.15–3.34 Å
Fe ×6 at 0.3333 0.6667 0.5715; neighbours 13 Fe at 2.37–2.75 Å, 1 Pr at 3.12 Å
C ×9 at 0.5000 0.5000 0.0000; neighbours 4 Fe at 1.90–1.92 Å, 2 Pr at 2.53 Å
Volume 276.4 Å³ per formula unit, formation energy -0.51 eV per formula unit

### MgMn2Fe4O8
Space group P1 (No. 1), 15 atoms in the conventional cell
Cell: a = 5.962 Å, b = 5.977 Å, c = 6.014 Å, α = 102.45 °, β = 105.64 °, γ = 119.90 °
Mg ×1 at 0.3401 0.2118 0.5505; neighbours 6 O at 1.99–2.16 Å
Mn ×1 at 0.3055 0.8410 0.1226; neighbours 4 O at 1.93–2.07 Å
Mn ×1 at 0.6080 0.4571 0.0715; neighbours 6 O at 2.16–2.44 Å, 1 Fe at 2.69 Å
Fe ×1 at 0.8963 0.0730 0.0072; neighbours 4 O at 1.90–2.13 Å
Fe ×1 at 0.8559 0.7288 0.5812; neighbours 6 O at 1.97–2.20 Å, 1 Mn at 2.69 Å
Fe ×1 at 0.3380 0.7098 0.5587; neighbours 6 O at 1.97–2.09 Å
Fe ×1 at 0.8594 0.2260 0.5778; neighbours 6 O at 1.97–2.09 Å
O ×1 at 0.0741 0.7751 0.3336; neighbours 2 Fe at 2.04–2.20 Å, 2 Mn at 2.07–2.21 Å, 1 Mg at 2.08 Å
O ×1 at 0.5805 0.7872 0.3607; neighbours 3 Fe at 2.04–2.09 Å, 2 Mn at 2.07–2.44 Å
O ×1 at 0.5715 0.2705 0.3411; neighbours 2 Mn at 2.05–2.16 Å, 1 Mg at 2.06 Å, 2 Fe at 2.08–2.19 Å
O ×1 at 0.6240 0.1495 0.7787; neighbours 3 Fe at 2.04–2.13 Å, 1 Mg at 2.12 Å, 1 Mn at 2.32 Å
O ×1 at 0.0773 0.2914 0.3628; neighbours 3 Fe at 1.90–2.03 Å, 1 Mg at 1.99 Å
O ×1 at 0.1142 0.6430 0.7563; neighbours 1 Mn at 1.93 Å, 3 Fe at 1.97 Å
O ×1 at 0.1362 0.1761 0.7992; neighbours 3 Fe at 2.02–2.12 Å, 1 Mg at 2.15 Å, 1 Mn at 2.24 Å
O ×1 at 0.6189 0.6597 0.7981; neighbours 3 Fe at 1.97–2.12 Å, 1 Mg at 2.16 Å, 1 Mn at 2.24 Å
Volume 162.4 Å³ per formula unit, formation energy -27.53 eV per formula unit

### MgCo2HoO6
Space group Pmn2_1 (No. 31), 20 atoms in the conventional cell
Cell: a = 7.229 Å, b = 5.261 Å, c = 4.997 Å
Ho ×2 at 0.5000 0.8204 0.9821; neighbours 9 O at 2.18–2.98 Å
Mg ×2 at 0.5000 0.3189 0.5248; neighbours 6 O at 2.05–2.25 Å
Co ×4 at 0.7494 0.2557 0.0013; neighbours 6 O at 1.86–1.94 Å
O ×2 at 0.0000 0.3022 0.8995; neighbours 2 Co at 1.90 Å, 1 Mg at 2.09 Å, 2 Ho at 2.18–2.98 Å
O ×4 at 0.6888 0.5409 0.7977; neighbours 2 Co at 1.86–1.88 Å, 1 Ho at 2.21 Å, 1 Mg at 2.25 Å
O ×4 at 0.6938 0.0600 0.6842; neighbours 2 Co at 1.93 Å, 1 Mg at 2.11 Å, 2 Ho at 2.40–2.51 Å
O ×2 at 0.0000 0.7770 0.6269; neighbours 2 Co at 1.92 Å, 1 Mg at 2.05 Å, 1 Ho at 2.24 Å
Volume 95.0 Å³ per formula unit, formation energy -21.80 eV per formula unit